Relaxed crystal structures (calculated, machine-learned potential, ±0.7 kcal/mol per atom)

Cu2La2SeSO2
Space group P4mm (No. 99), 8 atoms in the conventional cell
Cell: a = 4.006 Å, c = 8.593 Å
La ×1 at 0.5000 0.5000 0.8606; neighbours 4 O at 2.36 Å, 4 Se at 3.29 Å
La ×1 at 0.0000 0.0000 0.1498; neighbours 4 O at 2.36 Å, 4 S at 3.24 Å
Cu ×2 at 0.0000 0.5000 0.4894; neighbours 2 S at 2.41 Å, 2 Se at 2.52 Å
Se ×1 at 0.0000 0.0000 0.6670; neighbours 4 Cu at 2.52 Å, 4 La at 3.29 Å
S ×1 at 0.5000 0.5000 0.3337; neighbours 4 Cu at 2.41 Å, 4 La at 3.24 Å
O ×2 at 0.0000 0.5000 0.0051; neighbours 4 La at 2.36 Å
Volume 137.9 Å³ per formula unit, formation energy -425 kcal/mol

CuLaSeO
Space group P4/nmm (No. 129), 8 atoms in the conventional cell, origin choice 2
Cell: a = 4.043 Å, c = 8.721 Å
La ×2 at 0.7500 0.7500 0.8591; neighbours 4 O at 2.37 Å, 4 Se at 3.30 Å
Cu ×2 at 0.2500 0.7500 0.5000; neighbours 4 Se at 2.51 Å
Se ×2 at 0.7500 0.7500 0.3295; neighbours 4 Cu at 2.51 Å, 4 La at 3.30 Å
O ×2 at 0.2500 0.7500 0.0000; neighbours 4 La at 2.37 Å
Volume 71.3 Å³ per formula unit, formation energy -211 kcal/mol
Same arrangement of atoms: AgBaSeF, LiLaSO, CuPrSO, CuCeSO